Crystal structures (calculated, ±1.2 kcal/mol per atom)

NdRhSn
Space group P-62m (No. 189), 9 atoms in the conventional cell
Cell: a = 7.407 Å, c = 4.062 Å
Nd ×3; neighbours 5 Rh at 3.02–3.06 Å, 6 Sn at 3.22–3.36 Å, 6 Nd at 3.87–4.06 Å
Sn ×3; neighbours 4 Rh at 2.75–2.83 Å, 2 Sn at 3.21 Å, 6 Nd at 3.22–3.36 Å
Rh ×1; neighbours 6 Sn at 2.75 Å, 3 Nd at 3.06 Å
Rh ×2; neighbours 3 Sn at 2.83 Å, 6 Nd at 3.02 Å
Volume 64.3 Å³ per formula unit, formation energy -67 kcal/mol
Same arrangement of atoms: ErRhBi, HoRhBi, DyCuCd, NdPtIn

Nd5Rh8Sn15
Space group Pm (No. 6), 28 atoms in the conventional cell
Cell: a = 7.163 Å, b = 4.439 Å, c = 18.381 Å, β = 90.14 °
Nd ×1; neighbours 9 Sn at 3.15–3.57 Å, 7 Rh at 3.39–3.98 Å, 4 Nd at 3.78–4.44 Å
Nd ×1; neighbours 11 Sn at 3.14–4.02 Å, 7 Rh at 3.45–3.87 Å, 2 Nd at 4.44 Å
Nd ×1; neighbours 11 Sn at 3.13–3.94 Å, 7 Rh at 3.30–3.90 Å, 2 Nd at 4.44 Å
Nd ×1; neighbours 11 Sn at 3.15–3.99 Å, 7 Rh at 3.32–3.94 Å, 2 Nd at 4.44 Å
Nd ×1; neighbours 4 Rh at 2.85–3.00 Å, 9 Sn at 3.19–3.57 Å, 4 Nd at 3.78–4.44 Å
Sn ×1; neighbours 3 Rh at 2.71 Å, 4 Sn at 2.99–3.29 Å, 5 Nd at 3.15–3.57 Å
Sn ×1; neighbours 3 Rh at 2.69–2.71 Å, 4 Sn at 3.02–3.18 Å, 3 Nd at 3.14–3.38 Å
Sn ×1; neighbours 3 Rh at 2.69–2.71 Å, 4 Sn at 3.02–3.23 Å, 3 Nd at 3.13–3.40 Å
Sn ×1; neighbours 3 Rh at 2.64–2.68 Å, 4 Sn at 2.97–3.26 Å, 3 Nd at 3.15–3.39 Å
Sn ×1; neighbours 3 Rh at 2.69 Å, 4 Sn at 3.06–3.22 Å, 5 Nd at 3.22–3.46 Å
Sn ×1; neighbours 3 Rh at 2.67–2.75 Å, 4 Sn at 3.11–3.16 Å, 3 Nd at 3.15–3.33 Å
Sn ×1; neighbours 3 Rh at 2.63–2.67 Å, 3 Sn at 3.12–3.22 Å, 4 Nd at 3.17–3.38 Å
Sn ×1; neighbours 3 Rh at 2.68–2.75 Å, 4 Sn at 3.07–3.16 Å, 3 Nd at 3.15–3.33 Å
Sn ×1; neighbours 4 Rh at 2.76–2.82 Å, 3 Sn at 2.99–3.26 Å, 5 Nd at 3.17–3.55 Å
Sn ×1; neighbours 4 Rh at 2.73–2.79 Å, 5 Sn at 3.02–3.31 Å, 3 Nd at 3.16–3.52 Å
Sn ×1; neighbours 4 Rh at 2.64–2.79 Å, 5 Sn at 3.02–3.38 Å, 3 Nd at 3.19–3.45 Å
Sn ×1; neighbours 4 Rh at 2.70–2.77 Å, 5 Sn at 2.97–3.29 Å, 3 Nd at 3.19–3.57 Å
Sn ×1; neighbours 4 Rh at 2.66–2.81 Å, 5 Sn at 3.07–3.34 Å, 2 Nd at 3.66–4.02 Å
Sn ×1; neighbours 4 Rh at 2.70–2.90 Å, 3 Sn at 3.06–3.38 Å, 4 Nd at 3.36–3.94 Å
Sn ×1; neighbours 4 Rh at 2.69–2.83 Å, 5 Sn at 3.11–3.34 Å, 2 Nd at 3.66–3.99 Å
Rh ×1; neighbours 5 Sn at 2.63–2.76 Å, 5 Nd at 3.00–3.68 Å
Rh ×1; neighbours 7 Sn at 2.68–2.81 Å, 3 Nd at 3.45–3.72 Å
Rh ×1; neighbours 6 Sn at 2.64–2.90 Å, 4 Nd at 2.85–3.88 Å
Rh ×1; neighbours 7 Sn at 2.66–2.83 Å, 3 Nd at 3.46–3.71 Å
Rh ×1; neighbours 7 Sn at 2.68–2.80 Å, 4 Nd at 3.42–3.94 Å
Rh ×1; neighbours 7 Sn at 2.69–2.79 Å, 4 Nd at 3.45–3.90 Å
Rh ×1; neighbours 7 Sn at 2.66–2.79 Å, 4 Nd at 3.47–3.87 Å
Rh ×1; neighbours 6 Sn at 2.64–2.82 Å, 5 Nd at 2.88–3.98 Å
Volume 584.5 Å³ per formula unit, formation energy -511 kcal/mol

Nd3Rh4Sn13
Space group Pm-3n (No. 223), 40 atoms in the conventional cell
Cell: a = 9.630 Å
Nd ×6; neighbours 12 Sn at 3.38 Å, 4 Rh at 3.40 Å, 2 Nd at 4.81 Å
Sn ×24; neighbours 2 Rh at 2.64 Å, 4 Sn at 2.94–3.31 Å, 3 Nd at 3.38 Å
Sn ×2; neighbours 12 Sn at 3.31 Å
Rh ×8; neighbours 6 Sn at 2.64 Å, 3 Nd at 3.40 Å
Volume 446.5 Å³ per formula unit, formation energy -312 kcal/mol
Same arrangement of atoms: Th3Ru4Sn13, Nd3Co4Sn13, La3Rh4Pb13, La3Ru4Sn13

YbNdRh2
Space group Fm-3m (No. 225), 16 atoms in the conventional cell
Cell: a = 6.821 Å
Yb ×4; neighbours 8 Rh at 2.95 Å, 6 Nd at 3.41 Å
Nd ×4; neighbours 8 Rh at 2.95 Å, 6 Yb at 3.41 Å, 12 Nd at 4.82 Å
Rh ×8; neighbours 4 Nd at 2.95 Å, 4 Yb at 2.95 Å, 6 Rh at 3.41 Å
Volume 79.3 Å³ per formula unit, formation energy -59 kcal/mol
Same arrangement of atoms: DyThRu2, HoPd2Sn, LiThRh2, HoZrOs2

NdRhZn
Space group Pnma (No. 62), 24 atoms in the conventional cell
Cell: a = 7.217 Å, b = 3.994 Å, c = 16.203 Å
Nd ×4; neighbours 6 Rh at 2.92–4.16 Å, 6 Zn at 3.09–3.43 Å, 6 Nd at 3.69–3.99 Å
Nd ×4; neighbours 6 Rh at 2.83–4.16 Å, 6 Zn at 3.18–3.28 Å, 6 Nd at 3.72–3.99 Å
Zn ×4; neighbours 4 Rh at 2.66–2.71 Å, 2 Zn at 2.80 Å, 5 Nd at 3.09–3.23 Å
Zn ×4; neighbours 4 Rh at 2.61–2.79 Å, 7 Nd at 3.18–3.43 Å
Rh ×4; neighbours 5 Zn at 2.61–2.70 Å, 6 Nd at 2.83–4.16 Å
Rh ×4; neighbours 3 Zn at 2.71–2.79 Å, 6 Nd at 2.92–2.96 Å
Volume 58.4 Å³ per formula unit, formation energy -46 kcal/mol

Nd5Ru2
Space group C2/c (No. 15), 28 atoms in the conventional cell
Cell: a = 16.255 Å, b = 6.456 Å, c = 7.265 Å, β = 96.21 °
Nd ×8; neighbours 4 Ru at 2.73–4.06 Å, 12 Nd at 3.53–4.10 Å
Nd ×8; neighbours 3 Ru at 2.84–3.14 Å, 11 Nd at 3.49–4.10 Å
Nd ×4; neighbours 4 Ru at 2.95–2.98 Å, 10 Nd at 3.49–3.89 Å
Ru ×8; neighbours 9 Nd at 2.73–4.06 Å
Volume 189.5 Å³ per formula unit, formation energy -37 kcal/mol


Crystal structures (±0.05 eV/atom)

NdRu2
Space group Fd-3m (No. 227), 24 atoms in the conventional cell, origin choice 2
Cell: a = 7.580 Å
Nd ×8 at 0.1250 0.1250 0.6250; neighbours 12 Ru at 3.14 Å, 4 Nd at 3.28 Å
Ru ×16 at 0.2500 0.2500 0.0000; neighbours 6 Ru at 2.68 Å, 6 Nd at 3.14 Å
Volume 54.4 Å³ per formula unit, formation energy -0.145 eV/atom
Same arrangement of atoms: NdPt2, ErFe2, HoRh2, TbMn2

---

Nd3Ru
Space group Pnma (No. 62), 16 atoms in the conventional cell
Cell: a = 7.268 Å, b = 9.583 Å, c = 6.390 Å
Nd ×8 at 0.6767 0.0653 0.3332; neighbours 3 Ru at 2.87–3.35 Å, 11 Nd at 3.54–3.94 Å
Nd ×4 at 0.5441 0.2500 0.8627; neighbours 3 Ru at 2.74–3.94 Å, 12 Nd at 3.62–3.94 Å
Ru ×4 at 0.8846 0.2500 0.0483; neighbours 9 Nd at 2.74–3.94 Å
Volume 111.3 Å³ per formula unit, formation energy -0.204 eV/atom